# Crystal structure (computed, from a machine-learned potential, ±0.03 eV/atom)

MgAl2Se4
Space group R-3m (No. 166), 21 atoms in the conventional cell
Cell: a = 3.859 Å, c = 38.452 Å
Mg ×3 at 0.3333 0.6667 0.6667
Al ×6 at 0.3333 0.6667 0.4297
Se ×6 at 0.6667 0.3333 0.6295
Se ×6 at 0.3333 0.6667 0.5430
Volume 165.3 Å³ per formula unit, formation energy -1.188 eV/atom
Same arrangement of atoms: ZnAl2S4, MgIn2Se4, ZnGa2S4, Al2FeS4